# Crystal structures (computed, machine-learned potential, ±6 kJ/mol per atom)

### TmRhIn
Space group P-62m (No. 189), 9 atoms in the conventional cell
Cell: a = 7.383 Å, c = 3.828 Å
Tm ×3 at 0.0000 0.4058 0.0000; neighbours 5 Rh at 2.95–3.00 Å, 6 In at 3.13–3.25 Å, 6 Tm at 3.83–3.88 Å
In ×3 at 0.2584 0.2584 0.5000; neighbours 4 Rh at 2.70–2.78 Å, 6 Tm at 3.13–3.25 Å, 2 In at 3.30 Å
Rh ×2 at 0.3333 0.6667 0.5000; neighbours 3 In at 2.78 Å, 6 Tm at 2.95 Å
Rh ×1 at 0.0000 0.0000 0.0000; neighbours 6 In at 2.70 Å, 3 Tm at 3.00 Å
Volume 60.2 Å³ per formula unit, formation energy -240 kJ/mol

### TmRhIn5
Space group P4/mmm (No. 123), 7 atoms in the conventional cell
Cell: a = 4.550 Å, c = 7.333 Å
Tm ×1 at 0.0000 0.0000 0.0000; neighbours 12 In at 3.16–3.22 Å, 2 Rh at 3.67 Å, 4 Tm at 4.55 Å
In ×4 at 0.0000 0.5000 0.2989; neighbours 2 Rh at 2.71 Å, 7 In at 2.95–3.22 Å, 2 Tm at 3.16 Å
In ×1 at 0.5000 0.5000 0.0000; neighbours 8 In at 3.16 Å, 4 Tm at 3.22 Å
Rh ×1 at 0.0000 0.0000 0.5000; neighbours 8 In at 2.71 Å, 2 Tm at 3.67 Å
Volume 151.8 Å³ per formula unit, formation energy -353 kJ/mol

### U2RhIn8
Space group P4/mmm (No. 123), 11 atoms in the conventional cell
Cell: a = 4.586 Å, c = 11.973 Å
U ×2 at 0.5000 0.5000 0.6912; neighbours 12 In at 3.20–3.24 Å, 1 Rh at 3.70 Å, 5 U at 4.58 Å
In ×2 at 0.0000 0.5000 0.5000; neighbours 4 U at 3.24 Å, 8 In at 3.24 Å
In ×4 at 0.0000 0.5000 0.8775; neighbours 2 Rh at 2.72 Å, 7 In at 2.93–3.24 Å, 2 U at 3.20 Å
In ×2 at 0.0000 0.0000 0.6917; neighbours 8 In at 3.19–3.24 Å, 4 U at 3.24 Å
Rh ×1 at 0.5000 0.5000 0.0000; neighbours 8 In at 2.72 Å, 2 U at 3.70 Å
Volume 251.8 Å³ per formula unit, formation energy -381 kJ/mol

* * *

### URhIn
Space group P-62m (No. 189), 9 atoms in the conventional cell
Cell: a = 7.337 Å, c = 3.970 Å
U ×3 at 0.4153 0.4153 0.0000
In ×3 at 0.7504 0.7504 0.5000
Rh ×2 at 0.6667 0.3333 0.5000
Rh ×1 at 0.0000 0.0000 0.0000
Volume 61.7 Å³ per formula unit, formation energy -156 kJ/mol
Same arrangement of atoms: PrNiIn, GdCuAl, ThNiIn, MgGdPd

---

### Y14Rh3In3
Space group P4_2/nmc (No. 137), 80 atoms in the conventional cell, origin choice 2
Cell: a = 9.610 Å, c = 23.440 Å
Y ×8 at 0.0475 0.7500 0.3061
Y ×16 at 0.9380 0.5640 0.6044
Y ×8 at 0.7500 0.9428 0.9673
Y ×4 at 0.2500 0.2500 0.2864
Y ×4 at 0.7500 0.2500 0.1460
Y ×8 at 0.5604 0.2500 0.0168
Y ×8 at 0.5611 0.0611 0.2500
In ×8 at 0.9098 0.7500 0.8547
In ×4 at 0.2500 0.7500 0.4087
Rh ×4 at 0.2500 0.2500 0.9482
Rh ×8 at 0.2500 0.5338 0.3116
Volume 541.2 Å³ per formula unit, formation energy -1036 kJ/mol
Same arrangement of atoms: Lu14Co3In3, Er14Pd3In3

---

### YbRhIn5
Space group P4/mmm (No. 123), 7 atoms in the conventional cell
Cell: a = 4.570 Å, c = 7.390 Å
Yb ×1 at 0.0000 0.0000 0.0000
In ×1 at 0.5000 0.5000 0.0000
In ×4 at 0.5000 0.0000 0.3001
Rh ×1 at 0.0000 0.0000 0.5000
Volume 154.3 Å³ per formula unit, formation energy -332 kJ/mol
Same arrangement of atoms: HfCoGa5, LaCoIn5, CeRhIn5, YbCoGa5